## Relaxed crystal structures (calculated, ±5 kJ/mol per atom)

Tm6Pd5Ga17
Space group C2/m (No. 12), 56 atoms in the conventional cell
Cell: a = 15.493 Å, b = 4.174 Å, c = 15.497 Å, β = 103.74 °
Tm ×4 at 0.2467 0.0000 0.7511; neighbours 12 Ga at 3.10–3.19 Å, 4 Pd at 3.50–3.64 Å, 4 Tm at 3.72–4.17 Å
Tm ×4 at 0.3991 0.0000 0.5980; neighbours 14 Ga at 2.99–3.55 Å, 2 Pd at 3.00–3.02 Å, 3 Tm at 3.72–4.17 Å
Tm ×4 at 0.4090 0.5000 0.0935; neighbours 4 Pd at 3.00–3.07 Å, 12 Ga at 3.02–3.61 Å, 4 Tm at 3.79–4.50 Å
Ga ×4 at 0.1771 0.0000 0.5400; neighbours 4 Ga at 2.54–2.68 Å, 2 Pd at 2.71 Å, 4 Tm at 3.02–3.34 Å
Ga ×4 at 0.1737 0.5000 0.0434; neighbours 3 Ga at 2.60–2.64 Å, 3 Pd at 2.60 Å, 4 Tm at 3.03–3.54 Å
Ga ×4 at 0.4539 0.0000 0.8273; neighbours 3 Ga at 2.59–2.70 Å, 3 Pd at 2.60–2.62 Å, 4 Tm at 3.02–3.45 Å
Ga ×4 at 0.4622 0.5000 0.3223; neighbours 4 Ga at 2.55–2.68 Å, 2 Pd at 2.69 Å, 4 Tm at 3.04–3.44 Å
Ga ×4 at 0.2306 0.5000 0.8956; neighbours 4 Ga at 2.49–2.64 Å, 1 Pd at 2.53 Å, 5 Tm at 3.04–3.61 Å
Ga ×4 at 0.2401 0.0000 0.3931; neighbours 4 Ga at 2.47–2.68 Å, 1 Pd at 2.57 Å, 5 Tm at 3.03–3.53 Å
Ga ×4 at 0.1016 0.5000 0.7640; neighbours 4 Ga at 2.49–2.70 Å, 1 Pd at 2.60 Å, 5 Tm at 3.07–3.55 Å
Ga ×4 at 0.1094 0.0000 0.2657; neighbours 4 Ga at 2.47–2.63 Å, 1 Pd at 2.51 Å, 5 Tm at 2.99–3.58 Å
Ga ×2 at 0.5000 0.5000 0.5000; neighbours 4 Ga at 2.67 Å, 4 Pd at 2.74 Å, 4 Tm at 3.20 Å
Pd ×4 at 0.3946 0.5000 0.8973; neighbours 6 Ga at 2.51–2.62 Å, 2 Pd at 2.89 Å, 4 Tm at 3.00–3.50 Å
Pd ×4 at 0.4082 0.0000 0.4057; neighbours 8 Ga at 2.57–2.74 Å, 4 Tm at 3.00–3.64 Å
Pd ×2 at 0.5000 0.0000 0.0000; neighbours 4 Ga at 2.60 Å, 4 Pd at 2.89 Å, 4 Tm at 3.07 Å
Volume 486.8 Å³ per formula unit, formation energy -2088 kJ/mol

TmPd2Ga
Space group Fm-3m (No. 225), 16 atoms in the conventional cell
Cell: a = 6.475 Å
Tm ×4 at 0.5000 0.0000 0.5000; neighbours 8 Pd at 2.80 Å, 6 Ga at 3.24 Å, 12 Tm at 4.58 Å
Ga ×4 at 0.5000 0.0000 0.0000; neighbours 8 Pd at 2.80 Å, 6 Tm at 3.24 Å
Pd ×8 at 0.7500 0.2500 0.2500; neighbours 4 Ga at 2.80 Å, 4 Tm at 2.80 Å, 6 Pd at 3.24 Å
Volume 67.9 Å³ per formula unit, formation energy -350 kJ/mol
Same arrangement of atoms: ErThRu2, YbRh2Zn, MgPaTc2, ZrCu2Zn

## Crystal structures of PrTm3 (±3 kJ/mol)

1) P6_3/mmc, 123.5 Å³ per formula unit, relative energy 0.0 kJ/mol
   Pr: 12 Tm at 3.50–3.55 Å, 6 Pr at 4.98 Å
   Tm: 8 Tm at 3.48–3.58 Å, 4 Pr at 3.50–3.55 Å
2) I4/mmm, 122.6 Å³ per formula unit, relative energy 10.1 kJ/mol
   Pr: 12 Tm at 3.51–3.52 Å, 4 Pr at 4.98 Å
   Tm: 8 Tm at 3.51–3.52 Å, 4 Pr at 3.51 Å
   Tm: 8 Tm at 3.51 Å, 4 Pr at 3.52 Å

## Relaxed crystal structures (±1.2 kcal/mol per atom)

Tm3Pt4Ge13
Space group R3c (No. 161), 120 atoms in the conventional cell
Cell: a = 12.611 Å, c = 15.519 Å
Tm ×18; neighbours 12 Ge at 2.96–3.51 Å, 4 Pt at 3.10–3.20 Å, 2 Tm at 4.47 Å
Ge ×6; neighbours 6 Ge at 2.50–2.75 Å
Ge ×18; neighbours 2 Pt at 2.51–2.55 Å, 2 Ge at 2.65 Å, 3 Tm at 3.01–3.09 Å
Ge ×18; neighbours 2 Pt at 2.52 Å, 2 Ge at 2.58–2.65 Å, 3 Tm at 2.96–3.09 Å
Ge ×18; neighbours 2 Pt at 2.54 Å, 2 Ge at 2.66–2.75 Å, 3 Tm at 3.10–3.43 Å
Ge ×18; neighbours 2 Ge at 2.50–2.58 Å, 2 Pt at 2.53–2.56 Å, 3 Tm at 3.23–3.51 Å
Pt ×6; neighbours 6 Ge at 2.52–2.54 Å, 3 Tm at 3.15 Å
Pt ×18; neighbours 6 Ge at 2.51–2.56 Å, 3 Tm at 3.10–3.20 Å
Volume 356.2 Å³ per formula unit, formation energy -245 kcal/mol
Same arrangement of atoms: Y3Pt4Ge13, Sm3Pt4Ge13

Li9Co5Mn2O16
Space group Cm (No. 8), 64 atoms in the conventional cell
Cell: a = 18.844 Å, b = 2.815 Å, c = 9.751 Å, β = 94.57 °
Li ×2; neighbours 6 O at 1.84–2.34 Å
Li ×2; neighbours 6 O at 1.94–2.32 Å
Li ×2; neighbours 6 O at 1.89–2.23 Å
Li ×2; neighbours 6 O at 1.91–2.19 Å
Li ×2; neighbours 6 O at 2.02–2.18 Å
Li ×2; neighbours 6 O at 2.00–2.16 Å
Li ×2; neighbours 6 O at 1.98–2.19 Å
Li ×2; neighbours 6 O at 1.91–2.19 Å
Li ×2; neighbours 6 O at 1.96–2.13 Å
Mn ×2; neighbours 6 O at 1.77–2.01 Å, 2 Mn at 2.81 Å
Mn ×2; neighbours 6 O at 1.89–1.92 Å, 2 Mn at 2.81 Å
Co ×2; neighbours 6 O at 1.89–1.96 Å
Co ×2; neighbours 6 O at 1.85–1.98 Å
Co ×2; neighbours 6 O at 1.90–1.92 Å
Co ×2; neighbours 6 O at 1.88–1.93 Å
Co ×2; neighbours 6 O at 1.89–1.95 Å
O ×2; neighbours 2 Mn at 1.89 Å, 4 Li at 1.98–2.10 Å
O ×2; neighbours 2 Mn at 1.91 Å, 1 Co at 1.96 Å, 3 Li at 2.11–2.32 Å
O ×2; neighbours 5 Li at 1.84–1.96 Å, 1 Co at 1.85 Å
O ×2; neighbours 3 Co at 1.90 Å, 3 Li at 2.15–2.32 Å
O ×2; neighbours 3 Co at 1.88–1.94 Å, 3 Li at 2.02 Å
O ×2; neighbours 3 Co at 1.89–1.92 Å, 3 Li at 2.08–2.19 Å
O ×2; neighbours 2 Co at 1.93 Å, 1 Mn at 2.01 Å, 3 Li at 2.02–2.08 Å
O ×2; neighbours 1 Mn at 1.91 Å, 2 Co at 1.92 Å, 3 Li at 2.16–2.19 Å
O ×2; neighbours 1 Mn at 1.89 Å, 2 Co at 1.94 Å, 3 Li at 2.19 Å
O ×2; neighbours 2 Co at 1.91 Å, 4 Li at 1.91–1.96 Å
O ×2; neighbours 3 Co at 1.89 Å, 3 Li at 2.10–2.23 Å
O ×2; neighbours 3 Co at 1.91–1.98 Å, 3 Li at 2.00–2.08 Å
O ×2; neighbours 3 Co at 1.90–1.92 Å, 3 Li at 2.08–2.18 Å
O ×2; neighbours 1 Co at 1.93 Å, 2 Mn at 1.95 Å, 3 Li at 2.04–2.11 Å
O ×2; neighbours 2 Mn at 1.92 Å, 1 Co at 1.95 Å, 3 Li at 2.19–2.34 Å
O ×2; neighbours 1 Mn at 1.77 Å, 5 Li at 1.91–2.13 Å
Volume 257.8 Å³ per formula unit, formation energy -1387 kcal/mol

Sr3SbP
Space group Cm (No. 8), 10 atoms in the conventional cell
Cell: a = 15.993 Å, b = 4.657 Å, c = 6.056 Å, β = 112.08 °
Sr ×2; neighbours 2 P at 3.12 Å, 2 Sb at 3.25 Å, 11 Sr at 4.00–4.76 Å
Sr ×2; neighbours 2 P at 3.11 Å, 2 Sb at 3.28 Å, 8 Sr at 4.00–4.76 Å
Sr ×2; neighbours 2 P at 3.03 Å, 2 Sb at 3.22 Å, 7 Sr at 4.00–4.66 Å
Sb ×2; neighbours 6 Sr at 3.22–3.28 Å
P ×2; neighbours 6 Sr at 3.03–3.12 Å
Volume 209.0 Å³ per formula unit, formation energy -122 kcal/mol

U3Te4
Space group I-43d (No. 220), 28 atoms in the conventional cell
Cell: a = 9.308 Å
U ×12; neighbours 8 Te at 3.15–3.29 Å, 8 U at 4.35 Å
Te ×16; neighbours 6 U at 3.15–3.29 Å
Volume 201.6 Å³ per formula unit, formation energy -171 kcal/mol
Same arrangement of atoms: Pa3Sb4, Sm3Te4, Nd3Te4, La3Te4

Lu5Ni19B6
Space group P6/mmm (No. 191), 30 atoms in the conventional cell
Cell: a = 4.905 Å, c = 16.981 Å
Lu ×2; neighbours 18 Ni at 2.83–3.19 Å, 2 Lu at 3.43 Å
Lu ×2; neighbours 12 Ni at 2.81–2.95 Å, 6 B at 2.83 Å, 2 Lu at 3.26–3.43 Å
Lu ×1; neighbours 6 B at 2.83 Å, 12 Ni at 2.85 Å, 2 Lu at 3.43 Å
Ni ×3; neighbours 4 B at 2.09 Å, 6 Ni at 2.45–3.01 Å, 4 Lu at 2.95 Å
Ni ×4; neighbours 9 Ni at 2.46–2.83 Å, 3 Lu at 2.83 Å
Ni ×6; neighbours 2 B at 2.04 Å, 7 Ni at 2.45–3.01 Å, 4 Lu at 2.81–3.19 Å
Ni ×6; neighbours 2 B at 2.03 Å, 7 Ni at 2.45–2.90 Å, 4 Lu at 2.85–3.15 Å
B ×4; neighbours 6 Ni at 2.04–2.09 Å, 3 Lu at 2.83 Å
B ×2; neighbours 6 Ni at 2.03 Å, 3 Lu at 2.83 Å
Volume 353.8 Å³ per formula unit, formation energy -336 kcal/mol

V3O8
Space group P1 (No. 1), 11 atoms in the conventional cell
Cell: a = 3.717 Å, b = 3.844 Å, c = 8.828 Å, α = 94.66 °, β = 98.02 °, γ = 90.47 °
V ×1; neighbours 6 O at 1.95–2.04 Å
V ×1; neighbours 6 O at 1.60–2.25 Å, 2 V at 2.80–2.83 Å
V ×1; neighbours 6 O at 1.61–2.25 Å, 2 V at 2.80–2.83 Å
O ×1; neighbours 1 O at 1.47 Å, 2 V at 1.97–2.01 Å
O ×1; neighbours 1 O at 1.47 Å, 2 V at 2.00–2.04 Å
O ×1; neighbours 1 O at 1.47 Å, 2 V at 1.95–2.01 Å
O ×1; neighbours 1 O at 1.47 Å, 2 V at 1.95–2.00 Å
O ×1; neighbours 2 V at 1.60–2.25 Å
O ×1; neighbours 2 V at 1.61–2.25 Å
O ×1; neighbours 3 V at 1.89–1.94 Å
O ×1; neighbours 3 V at 1.89–1.94 Å
Volume 124.5 Å³ per formula unit, formation energy -453 kcal/mol

Mg2Fe2Si3O12
Space group I4_1/acd (No. 142), 152 atoms in the conventional cell
Cell: a = 11.642 Å, c = 11.291 Å
Mg ×16; neighbours 8 O at 2.20–2.36 Å
Fe ×16; neighbours 6 O at 1.85–1.99 Å
Si ×8; neighbours 4 O at 1.64 Å
Si ×16; neighbours 4 O at 1.62 Å
O ×32; neighbours 1 Si at 1.64 Å, 1 Fe at 1.89 Å, 1 Mg at 2.36 Å
O ×32; neighbours 1 Si at 1.62 Å, 1 Fe at 1.99 Å, 2 Mg at 2.20–2.27 Å
O ×32; neighbours 1 Si at 1.64 Å, 1 Fe at 1.85 Å, 1 Mg at 2.20 Å
Volume 191.3 Å³ per formula unit, formation energy -1065 kcal/mol
Same arrangement of atoms: Ca2Cr2Si3O12, Mg2Cr2Si3O12, Ca2Mn2Si3O12, Ca2Fe2Si3O12

HgS
Space group Fm-3m (No. 225), 8 atoms in the conventional cell
Cell: a = 5.453 Å
Hg ×4; neighbours 6 S at 2.73 Å
S ×4; neighbours 6 Hg at 2.73 Å
Volume 40.5 Å³ per formula unit, formation energy -4 kcal/mol
Same arrangement of atoms: TlBr, SnP, PuO, CdSe